## Crystal structures of MgSm2S4 (calculated, ±5 kJ/mol)

A) P2_1/c, 162.1 Å³ per formula unit, relative energy 40.3 kJ/mol
   Sm: 7 S at 2.76–3.35 Å
   Mg: 4 S at 2.36–2.47 Å
   S: 1 Mg at 2.36–2.47 Å, 3 to 4 Sm at 2.76–3.35 Å
B) Pca2_1, 155.8 Å³ per formula unit, relative energy 0.0 kJ/mol
   Sm: 6 to 7 S at 2.70–3.04 Å
   Mg: 6 S at 2.52–2.76 Å
   S: 1 to 2 Mg at 2.52–2.76 Å, 3 to 4 Sm at 2.70–3.04 Å
C) Fd-3m, 177.9 Å³ per formula unit, relative energy 26.2 kJ/mol
   Sm: 6 S at 2.78 Å
   Mg: 4 S at 2.50 Å
   S: 1 Mg at 2.50 Å, 3 Sm at 2.78 Å


## Crystal structures of MgSm2Ti2Cl2O6 (±2 kcal/mol)

1) C2/m, 192.8 Å³ per formula unit, energy above the lowest 30.1 kcal/mol; a = 11.006 Å, b = 3.814 Å, c = 9.551 Å, β = 105.8 °
   Sm: 4 O at 2.15–2.29 Å, 3 Cl at 2.91–3.02 Å
   Mg: 2 O at 1.98 Å, 4 Cl at 2.56 Å
   Ti: 6 O at 1.97–2.46 Å
   Cl: 2 Mg at 2.56 Å, 3 Sm at 2.91–3.02 Å
   O: 1 to 3 Ti at 1.97–2.46 Å, 1 to 2 Sm at 2.15–2.29 Å, 0 to 1 Mg at 1.98 Å

2) Cm, 194.0 Å³ per formula unit, energy above the lowest 0.0 kcal/mol; a = 9.630 Å, b = 4.145 Å, c = 10.185 Å, β = 107.4 °
   Sm: 4 O at 2.18–2.71 Å, 4 Cl at 2.83–3.12 Å
   Mg: 5 O at 2.00–2.09 Å, 1 Cl at 2.78 Å
   Ti: 6 O at 1.84–2.20 Å
   Cl: 0 to 1 Mg at 2.78 Å, 4 Sm at 2.83–3.12 Å
   O: 0 to 2 Mg at 2.00–2.09 Å, 1 to 3 Ti at 1.84–2.20 Å, 1 to 2 Sm at 2.18–2.71 Å